## Median bond lengths in relaxed crystals (computed, machine-learned potential)

- Sr–S: neighbours 6, average length, median 2.97 Å, average length, middle 80% 2.91–2.99 Å, crystals 13, example SrS
- Sr–S: neighbours 7, average length, median 3.06 Å, average length, middle 80% 3.02–3.14 Å, crystals 9, example SrCuGdS3
- Sr–S: neighbours 8, average length, median 3.11 Å, average length, middle 80% 3.02–3.20 Å, crystals 43, example SrY2S4
- Sr–S: neighbours 9, average length, median 3.22 Å, average length, middle 80% 3.10–3.34 Å, crystals 4, example SrB2S4

---

## Reactions of solids, 0 K

3 SrS + 2 YI3 → 3 SrI2 + Y2S3   -42 ± 7 kcal/mol
2 ZnSe + ZrTe2 → 2 ZnTe + ZrSe2   -5 ± 5 kcal/mol

---

## Mixtures of solids and their lowest-energy products at 0 K

SrS + Cr2S3: no products of lower energy found
Er2Se3 + Lu2Se3: no products of lower energy found

---

SrS + ThS2: no products of lower energy found
PdO + Sb2O5: no products of lower energy found
NiF2 + PbF2: no products of lower energy found
30 GeSe + 12 Np ⟶ 25 Ge + 5 GeSe2 + 4 Np3Se5   -46.17 ± 1.5 eV
2 MoO3 + 3 Pu ⟶ 2 Mo + 3 PuO2   -16.85 ± 0.2 eV
Cr2Se3 + 2 Ho ⟶ 2 Cr + Ho2Se3   -7.14 ± 0.3 eV